# Relaxed crystal structures (calculated, from a machine-learned potential, ±0.05 eV/atom)

### MgPm2
Space group Cmcm (No. 63), 12 atoms in the conventional cell
Cell: a = 3.749 Å, b = 17.190 Å, c = 5.523 Å
Pm ×4 at 0.5000 0.9113 0.2500; neighbours 6 Mg at 3.31–3.35 Å, 8 Pm at 3.66–4.11 Å
Pm ×4 at 0.0000 0.7287 0.2500; neighbours 2 Mg at 3.31 Å, 10 Pm at 3.42–3.75 Å
Mg ×4 at 0.5000 0.5699 0.2500; neighbours 8 Pm at 3.31–3.35 Å
Volume 89.0 Å³ per formula unit, formation energy -0.070 eV/atom

### SmRhSn
Space group P-62m (No. 189), 9 atoms in the conventional cell
Cell: a = 7.388 Å, c = 4.013 Å
Sm ×3 at 0.4114 0.4114 0.5000; neighbours 5 Rh at 3.00–3.04 Å, 6 Sn at 3.19–3.33 Å, 6 Sm at 3.86–4.01 Å
Sn ×3 at 0.7471 0.7471 0.0000; neighbours 4 Rh at 2.74–2.81 Å, 6 Sm at 3.19–3.33 Å, 2 Sn at 3.24 Å
Rh ×2 at 0.6667 0.3333 0.0000; neighbours 3 Sn at 2.81 Å, 6 Sm at 3.00 Å
Rh ×1 at 0.0000 0.0000 0.5000; neighbours 6 Sn at 2.74 Å, 3 Sm at 3.04 Å
Volume 63.2 Å³ per formula unit, formation energy -0.969 eV/atom

### P4S6O3
Space group P2_1/m (No. 11), 26 atoms in the conventional cell
Cell: a = 6.518 Å, b = 12.156 Å, c = 7.029 Å, β = 103.75 °
P ×4 at 0.6790 0.8709 0.3182; neighbours 2 O at 1.61 Å, 2 S at 1.88–2.07 Å
P ×2 at 0.7132 0.2500 0.5297; neighbours 3 S at 2.13 Å
P ×2 at 0.2015 0.2500 0.3108; neighbours 2 O at 1.61 Å, 2 S at 1.88–2.06 Å
S ×4 at 0.7916 0.9850 0.1932; neighbours 1 P at 1.88 Å
S ×2 at 0.0252 0.7500 0.9123; neighbours 1 P at 1.88 Å
S ×4 at 0.3637 0.8895 0.3175; neighbours 2 P at 2.07–2.13 Å
S ×2 at 0.4963 0.2500 0.2510; neighbours 2 P at 2.06–2.13 Å
O ×4 at 0.7987 0.6477 0.5440; neighbours 2 P at 1.61 Å
O ×2 at 0.3028 0.2500 0.7704; neighbours 2 P at 1.61 Å
Volume 270.5 Å³ per formula unit, formation energy -0.863 eV/atom

### Na2TiSnSi2SO12
Space group P1 (No. 1), 114 atoms in the conventional cell
Cell: a = 8.736 Å, b = 8.754 Å, c = 21.878 Å, α = 89.69 °, β = 89.41 °, γ = 60.14 °
Na: neighbours 6 to 8 O at 2.29–3.03 Å
Ti: neighbours 6 O at 1.81–2.18 Å
Si: neighbours 4 O at 1.60–1.64 Å
Sn: neighbours 6 O at 1.92–2.19 Å
S: neighbours 4 O at 1.45–1.49 Å
O: neighbours 0 to 1 S at 1.45–1.49 Å, 0 to 1 Ti at 1.81–2.18 Å, 0 to 1 Si at 1.60–1.64 Å, 0 to 2 Na at 2.29–3.03 Å, 0 to 1 Sn at 1.92–2.19 Å
Volume 241.8 Å³ per formula unit, formation energy -2.484 eV/atom

### Mg2Ce
Space group Cmmm (No. 65), 12 atoms in the conventional cell
Cell: a = 4.629 Å, b = 13.734 Å, c = 4.815 Å
Ce ×4 at 0.5000 0.8194 0.0000; neighbours 7 Ce at 3.00–4.96 Å, 10 Mg at 3.32–3.46 Å
Mg ×2 at 0.0000 0.5000 0.5000; neighbours 8 Mg at 3.13–3.34 Å, 4 Ce at 3.46 Å
Mg ×4 at 0.5000 0.6531 0.5000; neighbours 4 Mg at 3.13–3.20 Å, 6 Ce at 3.32–3.36 Å
Mg ×2 at 0.5000 0.5000 0.0000; neighbours 8 Mg at 3.20–3.34 Å, 4 Ce at 3.39 Å
Volume 76.5 Å³ per formula unit, formation energy -0.053 eV/atom

### KCl
Space group Pm-3m (No. 221), 2 atoms in the conventional cell
Cell: a = 3.728 Å
K ×1 at 0.5000 0.5000 0.5000; neighbours 8 Cl at 3.23 Å
Cl ×1 at 0.0000 0.0000 0.0000; neighbours 8 K at 3.23 Å
Volume 51.8 Å³ per formula unit, formation energy -2.214 eV/atom

### MgCr3InO8
Space group P1 (No. 1), 13 atoms in the conventional cell
Cell: a = 5.177 Å, b = 5.181 Å, c = 6.288 Å, α = 89.35 °, β = 89.36 °, γ = 65.30 °
Mg ×1 at 0.6586 0.6645 0.7500; neighbours 4 O at 1.93–2.04 Å
Cr ×1 at 0.6452 0.6465 0.2652; neighbours 4 O at 1.78 Å
Cr ×1 at 0.3416 0.3442 0.7286; neighbours 4 O at 1.68–1.89 Å
Cr ×1 at 0.0026 0.0044 0.4994; neighbours 6 O at 1.92–2.05 Å
In ×1 at 0.9981 0.0013 0.0075; neighbours 6 O at 2.11–2.22 Å
O ×1 at 0.7827 0.2690 0.2709; neighbours 2 Cr at 1.78–1.98 Å, 1 In at 2.15 Å
O ×1 at 0.7587 0.7557 0.0256; neighbours 1 Cr at 1.78 Å, 1 Mg at 1.93 Å, 1 In at 2.12 Å
O ×1 at 0.7359 0.2460 0.7351; neighbours 2 Cr at 1.89–2.05 Å, 1 Mg at 2.04 Å, 1 In at 2.22 Å
O ×1 at 0.7755 0.7756 0.4821; neighbours 2 Cr at 1.78–1.99 Å, 1 Mg at 1.95 Å
O ×1 at 0.2423 0.7381 0.7354; neighbours 2 Cr at 1.89–2.05 Å, 1 Mg at 2.03 Å, 1 In at 2.22 Å
O ×1 at 0.2678 0.7841 0.2708; neighbours 2 Cr at 1.78–1.98 Å, 1 In at 2.16 Å
O ×1 at 0.2233 0.2217 0.5230; neighbours 2 Cr at 1.68–1.92 Å
O ×1 at 0.2427 0.2364 0.9564; neighbours 1 Cr at 1.68 Å, 1 In at 2.11 Å
Volume 153.2 Å³ per formula unit, formation energy -2.039 eV/atom

### CaPrCd2
Space group Fm-3m (No. 225), 16 atoms in the conventional cell
Cell: a = 7.615 Å
Ca ×4 at 0.0000 0.0000 0.0000; neighbours 8 Cd at 3.30 Å, 6 Pr at 3.81 Å
Pr ×4 at 0.5000 0.5000 0.5000; neighbours 8 Cd at 3.30 Å, 6 Ca at 3.81 Å
Cd ×8 at 0.7500 0.7500 0.2500; neighbours 4 Ca at 3.30 Å, 4 Pr at 3.30 Å
Volume 110.4 Å³ per formula unit, formation energy -0.346 eV/atom


# Relaxed crystal structure (±3 kJ/mol per atom)

LiNi3P3O11
Space group P2_1/c (No. 14), 72 atoms in the conventional cell
Cell: a = 7.606 Å, b = 8.882 Å, c = 10.993 Å, β = 98.32 °
Li ×4; neighbours 4 O at 2.01–2.16 Å
Ni ×4; neighbours 6 O at 1.98–2.19 Å
Ni ×4; neighbours 6 O at 2.02–2.17 Å
Ni ×4; neighbours 6 O at 1.97–2.27 Å
P ×4; neighbours 4 O at 1.51–1.62 Å
P ×4; neighbours 4 O at 1.48–1.68 Å
P ×4; neighbours 4 O at 1.50–1.57 Å
O ×4; neighbours 1 P at 1.52 Å, 2 Li at 2.01–2.16 Å, 1 Ni at 2.05 Å
O ×4; neighbours 1 P at 1.48 Å, 1 Ni at 1.98 Å
O ×4; neighbours 1 P at 1.50 Å, 1 Ni at 2.01 Å, 1 Li at 2.09 Å
O ×4; neighbours 1 P at 1.53 Å, 2 Ni at 2.09 Å
O ×4; neighbours 1 P at 1.53 Å, 2 Ni at 2.06 Å
O ×4; neighbours 1 P at 1.57 Å, 3 Ni at 2.04–2.19 Å
O ×4; neighbours 2 P at 1.62–1.68 Å, 1 Ni at 2.27 Å
O ×4; neighbours 1 P at 1.51 Å, 1 Ni at 1.97 Å, 1 Li at 2.09 Å
O ×4; neighbours 1 P at 1.55 Å, 2 Ni at 2.06–2.08 Å
O ×4; neighbours 1 P at 1.52 Å, 2 Ni at 2.02–2.06 Å
O ×4; neighbours 1 P at 1.55 Å, 2 Ni at 2.04–2.06 Å
Volume 183.7 Å³ per formula unit, formation energy -3725 kJ/mol